# Solid-state reactions, energies at 0 K (computed, machine-learned potential)

3 BaO + Sc2S3 → 3 BaS + Sc2O3   -147 ± 6 kcal/mol
K2O + BeBr2 → 2 KBr + BeO   -163 ± 2 kcal/mol
3 Rb2Te + Lu2Se3 → 3 Rb2Se + Lu2Te3   47 ± 10 kcal/mol

---

2 AgBr + BaS = Ag2S + BaBr2
Formation energies (kcal/mol): AgBr -22.4; BaS -113.1; Ag2S -7.1; BaBr2 -178.6.
ΔE = 1×(-7.1) + 1×(-178.6) − 2×(-22.4) − 1×(-113.1) ≈ -28 ± 3 kcal/mol

3 Na2Te + Y2S3 = 3 Na2S + Y2Te3
Formation energies (kcal/mol): Na2Te -77; Y2S3 -281; Na2S -89; Y2Te3 -194.
ΔE = 3×(-89) + 1×(-194) − 3×(-77) − 1×(-281) = 51 ± 10 kcal/mol

Li2O + SrI2 = 2 LiI + SrO
Formation energies (kcal/mol): Li2O -144; SrI2 -136; LiI -65; SrO -142.
ΔE = 2×(-65) + 1×(-142) − 1×(-144) − 1×(-136) = 8 ± 2 kcal/mol

3 AgCl + GaN = Ag3N + GaCl3
Formation energies (kcal/mol): AgCl -30.5; GaN -31.5; Ag3N 76.2; GaCl3 -124.8.
ΔE = 1×(76.2) + 1×(-124.8) − 3×(-30.5) − 1×(-31.5) ≈ 74 ± 6 kcal/mol

CaI2 + SrO = CaO + SrI2
Formation energies (kcal/mol): CaI2 -128.4; SrO -141.8; CaO -151.8; SrI2 -135.7.
ΔE = 1×(-151.8) + 1×(-135.7) − 1×(-128.4) − 1×(-141.8) ≈ -17 ± 1.9 kcal/mol

2 Rb2S + ZrI4 = 4 RbI + ZrS2
Formation energies (kcal/mol): Rb2S -83.8; ZrI4 -119.1; RbI -79.7; ZrS2 -120.6.
ΔE = 4×(-79.7) + 1×(-120.6) − 2×(-83.8) − 1×(-119.1) ≈ -153 ± 6 kcal/mol

Li3N + ScI3 = 3 LiI + ScN
Formation energies (kcal/mol): Li3N -40; ScI3 -120; LiI -65; ScN -99.
ΔE = 3×(-65) + 1×(-99) − 1×(-40) − 1×(-120) = -134 ± 6 kcal/mol

2 Gd2Se3 + 3 HfCl4 = 4 GdCl3 + 3 HfSe2
Formation energies (kcal/mol): Gd2Se3 -249.6; HfCl4 -239.8; GdCl3 -242.8; HfSe2 -106.2.
ΔE = 4×(-242.8) + 3×(-106.2) − 2×(-249.6) − 3×(-239.8) ≈ -71 ± 17 kcal/mol